# Relaxed crystal structures (calculated, from a machine-learned potential, ±0.05 eV per atom)

K2RuN5O10
Space group P2_1/c (No. 14), 72 atoms in the conventional cell
Cell: a = 6.932 Å, b = 12.372 Å, c = 12.181 Å, β = 92.78 °
K ×4 at 0.7579 0.6404 0.2164; neighbours 8 O at 2.61–3.17 Å
K ×4 at 0.7458 0.9652 0.1219; neighbours 11 O at 2.76–3.54 Å
Ru ×4 at 0.7501 0.2903 0.1005; neighbours 1 O at 1.79 Å, 5 N at 1.84–2.10 Å
N ×4 at 0.7074 0.4087 0.0114; neighbours 1 O at 1.14 Å, 1 Ru at 1.84 Å
N ×4 at 0.5942 0.3586 0.2259; neighbours 2 O at 1.23 Å, 1 Ru at 2.09 Å
N ×4 at 0.9016 0.2156 0.9765; neighbours 2 O at 1.23 Å, 1 Ru at 2.10 Å
N ×4 at 0.4924 0.2156 0.0433; neighbours 2 O at 1.23 Å, 1 Ru at 2.10 Å
N ×4 at 0.9987 0.3698 0.1650; neighbours 2 O at 1.23 Å, 1 Ru at 2.10 Å
O ×4 at 0.8149 0.1766 0.1858; neighbours 1 Ru at 1.79 Å, 2 K at 2.76–3.17 Å
O ×4 at 0.5575 0.4566 0.2255; neighbours 1 N at 1.24 Å, 2 K at 2.67–2.88 Å
O ×4 at 0.5339 0.3007 0.2990; neighbours 1 N at 1.23 Å, 2 K at 2.83–3.00 Å
O ×4 at 0.9872 0.4676 0.1862; neighbours 1 N at 1.24 Å, 2 K at 2.70–2.91 Å
O ×4 at 0.1523 0.3224 0.1845; neighbours 1 N at 1.23 Å, 2 K at 2.61–3.00 Å
O ×4 at 0.9689 0.2704 0.9034; neighbours 1 N at 1.23 Å, 2 K at 2.68–3.54 Å
O ×4 at 0.9219 0.1160 0.9772; neighbours 1 N at 1.24 Å, 2 K at 2.84–2.88 Å
O ×4 at 0.3734 0.2688 0.9882; neighbours 1 N at 1.23 Å, 2 K at 2.84–3.28 Å
O ×4 at 0.4566 0.1201 0.0666; neighbours 1 N at 1.24 Å, 3 K at 2.83–3.10 Å
O ×4 at 0.7020 0.4845 0.9580; neighbours 1 N at 1.14 Å
Volume 260.9 Å³ per formula unit, formation energy -10.54 eV per formula unit

B2C3N6
Space group P-1 (No. 2), 44 atoms in the conventional cell
Cell: a = 4.825 Å, b = 6.641 Å, c = 8.635 Å, α = 91.04 °, β = 90.02 °, γ = 101.09 °
B ×2 at 0.2176 0.8909 0.4173; neighbours 4 N at 1.45–1.70 Å
B ×2 at 0.1254 0.9492 0.9107; neighbours 4 N at 1.45–1.62 Å
B ×2 at 0.7114 0.3935 0.1606; neighbours 4 N at 1.46–1.61 Å
B ×2 at 0.3434 0.5773 0.3288; neighbours 3 N at 1.43–1.50 Å
C ×2 at 0.3946 0.0635 0.1822; neighbours 4 N at 1.40–1.57 Å
C ×2 at 0.0558 0.7240 0.6596; neighbours 4 N at 1.43–1.58 Å
C ×2 at 0.9534 0.2797 0.8408; neighbours 4 N at 1.43–1.53 Å
C ×2 at 0.5570 0.7297 0.5862; neighbours 4 N at 1.41–1.53 Å
C ×2 at 0.2172 0.3839 0.0879; neighbours 4 N at 1.45–1.52 Å
C ×2 at 0.7404 0.8987 0.3281; neighbours 4 N at 1.45–1.56 Å
N ×2 at 0.7304 0.4073 0.8302; neighbours 1 B at 1.43 Å, 2 C at 1.50–1.52 Å
N ×2 at 0.3683 0.0508 0.8231; neighbours 1 B at 1.45 Å, 2 C at 1.48 Å
N ×2 at 0.5089 0.2364 0.5837; neighbours 2 B at 1.50–1.70 Å, 2 C at 1.53–1.56 Å
N ×2 at 0.2205 0.3879 0.3996; neighbours 1 B at 1.43 Å, 2 C at 1.45–1.48 Å
N ×2 at 0.1826 0.4063 0.9223; neighbours 2 C at 1.43–1.45 Å, 1 B at 1.52 Å
N ×2 at 0.6671 0.9196 0.6598; neighbours 2 C at 1.40 Å, 1 B at 1.45 Å
N ×2 at 0.2927 0.6125 0.6579; neighbours 2 C at 1.48–1.50 Å, 1 B at 1.57 Å
N ×2 at 0.0301 0.2227 0.6842; neighbours 2 C at 1.46–1.49 Å, 1 B at 1.55 Å
N ×2 at 0.4457 0.2652 0.1077; neighbours 1 B at 1.46 Å, 2 C at 1.47 Å
N ×2 at 0.8601 0.0669 0.9098; neighbours 2 C at 1.53–1.57 Å, 2 B at 1.56–1.62 Å
N ×2 at 0.0382 0.7358 0.8416; neighbours 2 C at 1.47–1.58 Å, 2 B at 1.51–1.61 Å
N ×2 at 0.8446 0.0857 0.4166; neighbours 2 C at 1.43–1.45 Å, 1 B at 1.48 Å
Volume 67.9 Å³ per formula unit, formation energy 1.00 eV per formula unit

Cs2RbAlCl6
Space group Fm-3m (No. 225), 40 atoms in the conventional cell
Cell: a = 10.693 Å
Cs ×8 at 0.2500 0.7500 0.2500; neighbours 12 Cl at 3.80 Å
Rb ×4 at 0.5000 0.0000 0.0000; neighbours 6 Cl at 3.03 Å
Al ×4 at 0.0000 0.5000 0.5000; neighbours 6 Cl at 2.31 Å
Cl ×24 at 0.7164 0.0000 0.5000; neighbours 1 Al at 2.31 Å, 1 Rb at 3.03 Å, 4 Cs at 3.80 Å
Volume 305.7 Å³ per formula unit, formation energy -21.74 eV per formula unit
Same arrangement of atoms: RbK2IrF6, Ba2NdReO6, Cs2KMoCl6, RbK2ScCl6

Li4Co2MnO7
Space group C2/m (No. 12), 56 atoms in the conventional cell
Cell: a = 14.973 Å, b = 2.835 Å, c = 12.694 Å, β = 117.94 °
Li ×4 at 0.8748 0.0000 0.8076; neighbours 6 O at 1.95–2.42 Å
Li ×4 at 0.9463 0.5000 0.6607; neighbours 6 O at 1.88–2.31 Å
Li ×4 at 0.7794 0.5000 0.9172; neighbours 6 O at 2.01–2.49 Å
Li ×2 at 0.5000 0.5000 0.5000; neighbours 6 O at 1.96–2.15 Å
Li ×2 at 0.0000 0.5000 0.0000; neighbours 6 O at 2.10 Å
Mn ×4 at 0.7146 0.5000 0.5730; neighbours 6 O at 1.85–1.97 Å
Co ×4 at 0.0747 0.0000 0.8778; neighbours 6 O at 1.77–2.44 Å
Co ×4 at 0.3600 0.0000 0.2932; neighbours 6 O at 1.86–1.99 Å
O ×4 at 0.8085 0.0000 0.5933; neighbours 3 Mn at 1.93–1.97 Å, 3 Li at 2.31–2.42 Å
O ×4 at 0.1134 0.0000 0.0325; neighbours 1 Co at 1.77 Å, 5 Li at 1.95–2.10 Å
O ×4 at 0.3803 0.0000 0.4599; neighbours 2 Mn at 1.91 Å, 1 Co at 1.99 Å, 3 Li at 2.15–2.26 Å
O ×4 at 0.7372 0.5000 0.7292; neighbours 1 Mn at 1.85 Å, 2 Co at 1.95 Å, 3 Li at 2.16–2.31 Å
O ×4 at 0.0308 0.5000 0.1802; neighbours 4 Li at 1.88–2.11 Å, 2 Co at 1.99 Å
O ×4 at 0.1682 0.5000 0.8658; neighbours 3 Co at 1.86–2.05 Å, 3 Li at 2.05–2.49 Å
O ×4 at 0.9535 0.0000 0.3280; neighbours 3 Co at 1.89–2.44 Å, 3 Li at 1.96–2.02 Å
Volume 119.0 Å³ per formula unit, formation energy -25.43 eV per formula unit

PmRh2Zn
Space group Fm-3m (No. 225), 16 atoms in the conventional cell
Cell: a = 6.458 Å
Pm ×4 at 0.0000 0.5000 0.0000; neighbours 8 Rh at 2.80 Å, 6 Zn at 3.23 Å, 12 Pm at 4.57 Å
Zn ×4 at 0.5000 0.5000 0.0000; neighbours 8 Rh at 2.80 Å, 6 Pm at 3.23 Å
Rh ×8 at 0.2500 0.7500 0.7500; neighbours 4 Zn at 2.80 Å, 4 Pm at 2.80 Å, 6 Rh at 3.23 Å
Volume 67.3 Å³ per formula unit, formation energy -2.30 eV per formula unit
Same arrangement of atoms: CaAcRh2, AcRh2Hg, DyTmIr2, ErPd2In

Hg2ClO6
Space group P2_1/c (No. 14), 72 atoms in the conventional cell
Cell: a = 11.077 Å, b = 14.096 Å, c = 7.171 Å, β = 98.76 °
Hg ×4 at 0.6878 0.2524 0.0071; neighbours 4 O at 2.03–2.69 Å
Hg ×4 at 0.7268 0.4568 0.7661; neighbours 6 O at 2.02–2.76 Å
Hg ×4 at 0.3283 0.3211 0.0740; neighbours 3 O at 1.99–2.77 Å
Hg ×4 at 0.0383 0.3908 0.1661; neighbours 3 O at 1.99–2.78 Å
Cl ×4 at 0.0388 0.3613 0.6453; neighbours 4 O at 1.43–1.46 Å
Cl ×4 at 0.6008 0.0277 0.7540; neighbours 4 O at 1.43–1.45 Å
O ×4 at 0.9721 0.4090 0.7783; neighbours 1 Cl at 1.46 Å, 1 Hg at 2.78 Å
O ×4 at 0.1250 0.2960 0.7500; neighbours 1 Cl at 1.45 Å
O ×4 at 0.1023 0.4300 0.5507; neighbours 1 Cl at 1.43 Å
O ×4 at 0.9539 0.3089 0.5117; neighbours 1 Cl at 1.44 Å
O ×4 at 0.6983 0.0729 0.8814; neighbours 1 Cl at 1.45 Å, 2 Hg at 2.69–2.76 Å
O ×4 at 0.4856 0.0507 0.8139; neighbours 1 Cl at 1.45 Å, 1 Hg at 2.68 Å
O ×4 at 0.3806 0.4275 0.7458; neighbours 1 Cl at 1.43 Å
O ×4 at 0.6005 0.0659 0.5666; neighbours 1 Cl at 1.45 Å, 1 Hg at 2.76 Å
O ×4 at 0.2227 0.0962 0.7138; neighbours 3 Hg at 2.02–2.04 Å
O ×4 at 0.6807 0.3177 0.7522; neighbours 3 Hg at 2.02 Å
O ×4 at 0.4325 0.2487 0.9220; neighbours 2 Hg at 1.99–2.77 Å
O ×4 at 0.8579 0.1117 0.5954; neighbours 3 Hg at 1.99–2.75 Å
Volume 138.3 Å³ per formula unit, formation energy -0.49 eV per formula unit

Pd5As
Space group C2/m (No. 12), 24 atoms in the conventional cell
Cell: a = 5.502 Å, b = 7.679 Å, c = 8.398 Å, β = 98.74 °
As ×4 at 0.2291 0.0000 0.2113; neighbours 10 Pd at 2.45–3.18 Å
Pd ×8 at 0.4645 0.2604 0.3261; neighbours 2 As at 2.50–2.62 Å, 10 Pd at 2.71–2.89 Å
Pd ×4 at 0.6485 0.0000 0.1473; neighbours 3 As at 2.45–3.18 Å, 10 Pd at 2.75–2.87 Å
Pd ×4 at 0.7436 0.0000 0.4931; neighbours 1 As at 2.46 Å, 11 Pd at 2.70–2.87 Å
Pd ×4 at 0.5000 0.6856 0.0000; neighbours 2 As at 2.47 Å, 9 Pd at 2.78–2.92 Å
Volume 87.7 Å³ per formula unit, formation energy -1.85 eV per formula unit

Ca2Mn3H6P3O17
Space group P2_1/c (No. 14), 124 atoms in the conventional cell
Cell: a = 8.764 Å, b = 13.218 Å, c = 11.055 Å, β = 101.56 °
Ca ×4 at 0.8390 0.1288 0.0695; neighbours 8 O at 2.22–2.96 Å
Ca ×4 at 0.1694 0.3765 0.8580; neighbours 7 O at 2.30–2.52 Å
Mn ×2 at 0.5000 0.5000 0.5000; neighbours 6 O at 1.92–2.19 Å
Mn ×2 at 0.5000 0.5000 0.0000; neighbours 6 O at 1.86–2.08 Å
Mn ×4 at 0.5139 0.3692 0.7375; neighbours 6 O at 1.91–2.24 Å
Mn ×4 at 0.5164 0.2689 0.9933; neighbours 6 O at 1.87–2.22 Å
P ×4 at 0.7973 0.3912 0.9464; neighbours 4 O at 1.50–1.55 Å
P ×4 at 0.5844 0.3803 0.2767; neighbours 4 O at 1.51–1.57 Å
P ×4 at 0.2287 0.3586 0.5285; neighbours 4 O at 1.49–1.56 Å
H ×4 at 0.9464 0.5305 0.7429; neighbours 1 O at 0.99 Å
H ×4 at 0.0917 0.5320 0.6817; neighbours 1 O at 0.98 Å
H ×4 at 0.0435 0.2107 0.7179; neighbours 1 O at 0.98 Å
H ×4 at 0.9060 0.2283 0.7843; neighbours 1 O at 0.97 Å
H ×4 at 0.2598 0.1036 0.6975; neighbours 1 O at 0.96 Å
H ×4 at 0.0987 0.1044 0.6012; neighbours 1 O at 0.98 Å
O ×4 at 0.9720 0.3909 0.9666; neighbours 1 P at 1.50 Å, 1 Ca at 2.30 Å
O ×4 at 0.7387 0.2962 0.0064; neighbours 1 P at 1.55 Å, 1 Mn at 1.96 Å, 1 Ca at 2.43 Å
O ×4 at 0.7339 0.4868 0.0013; neighbours 1 P at 1.55 Å, 1 Mn at 2.05 Å, 1 Ca at 2.42 Å
O ×4 at 0.7297 0.3880 0.8053; neighbours 1 P at 1.55 Å, 1 Mn at 1.91 Å, 1 Ca at 2.96 Å
O ×4 at 0.7571 0.3830 0.3305; neighbours 1 P at 1.51 Å, 1 Ca at 2.60 Å
O ×4 at 0.5102 0.2821 0.3105; neighbours 1 P at 1.53 Å, 2 Mn at 2.12–2.16 Å
O ×4 at 0.5351 0.3893 0.1358; neighbours 1 P at 1.54 Å, 2 Mn at 2.08–2.22 Å
O ×4 at 0.5010 0.4702 0.3289; neighbours 1 P at 1.57 Å, 2 Mn at 1.93–2.24 Å
O ×4 at 0.0558 0.3547 0.4961; neighbours 1 P at 1.49 Å, 1 Ca at 2.22 Å
O ×4 at 0.2965 0.2628 0.4760; neighbours 1 P at 1.56 Å, 1 Mn at 1.94 Å, 1 Ca at 2.40 Å
O ×4 at 0.2908 0.3599 0.6704; neighbours 1 P at 1.55 Å, 1 Mn at 1.95 Å, 1 Ca at 2.52 Å
O ×4 at 0.2870 0.4567 0.4732; neighbours 1 P at 1.56 Å, 1 Mn at 1.92 Å, 1 Ca at 2.53 Å
O ×4 at 0.4530 0.3898 0.8943; neighbours 3 Mn at 1.86–1.95 Å, 1 Ca at 2.44 Å
O ×4 at 0.5697 0.3515 0.5801; neighbours 3 Mn at 1.87–2.19 Å, 1 Ca at 2.40 Å
O ×4 at 0.0179 0.4857 0.7096; neighbours 2 H at 0.98 Å, 2 Ca at 2.38–2.48 Å
O ×4 at 0.9760 0.2639 0.7407; neighbours 2 H at 0.97 Å, 2 Ca at 2.43–2.48 Å
O ×4 at 0.1494 0.1144 0.6883; neighbours 2 H at 0.96–0.98 Å
Volume 313.7 Å³ per formula unit, formation energy -69.82 eV per formula unit